Relaxed crystal structure (computed, ±5 kJ/mol per atom)

Co5PrH4
Space group Cmm2 (No. 35), 20 atoms in the conventional cell
Cell: a = 5.319 Å, b = 8.734 Å, c = 4.094 Å
Pr ×2 at 0.5000 0.0000 0.5047
Co ×4 at 0.5000 0.3624 0.5307
Co ×4 at 0.7500 0.2500 0.0184
Co ×2 at 0.0000 0.0000 0.0248
H ×4 at 0.5000 0.1390 0.9998
H ×4 at 0.7500 0.2500 0.4366
Volume 95.1 Å³ per formula unit, formation energy -104 kJ/mol


Relaxed crystal structures (±0.05 eV/atom)

Nb10Ge6C
Space group P-31m (No. 162), 17 atoms in the conventional cell
Cell: a = 7.649 Å, c = 5.283 Å
Nb ×6 at 0.0000 0.7613 0.2567; neighbours 1 C at 2.23 Å, 5 Ge at 2.66–2.91 Å, 10 Nb at 3.15–3.27 Å
Nb ×2 at 0.3333 0.6667 0.0000; neighbours 8 Nb at 2.64–3.27 Å, 6 Ge at 2.67 Å
Nb ×2 at 0.6667 0.3333 0.5000; neighbours 8 Nb at 2.64–3.24 Å, 6 Ge at 2.70 Å
Ge ×6 at 0.0000 0.3983 0.2440; neighbours 9 Nb at 2.66–2.91 Å
C ×1 at 0.0000 0.0000 0.5000; neighbours 6 Nb at 2.23 Å
Volume 267.7 Å³ per formula unit, formation energy -0.647 eV/atom

Cs2UP2O10
Space group P2_1/c (No. 14), 30 atoms in the conventional cell
Cell: a = 5.655 Å, b = 9.337 Å, c = 9.973 Å, β = 97.01 °
Cs ×4 at 0.4571 0.6638 0.6277; neighbours 13 O at 3.09–3.91 Å
U ×2 at 0.0000 0.5000 0.0000; neighbours 6 O at 1.79–2.31 Å
P ×4 at 0.9843 0.6748 0.3156; neighbours 4 O at 1.53 Å
O ×4 at 0.9586 0.6729 0.1613; neighbours 1 P at 1.53 Å, 1 U at 2.31 Å, 2 Cs at 3.20–3.26 Å
O ×4 at 0.1073 0.6866 0.8683; neighbours 1 P at 1.53 Å, 1 U at 2.31 Å, 2 Cs at 3.30–3.36 Å
O ×4 at 0.8832 0.4582 0.6231; neighbours 1 P at 1.54 Å, 3 Cs at 3.09–3.77 Å
O ×4 at 0.7474 0.6469 0.3705; neighbours 1 P at 1.53 Å, 3 Cs at 3.12–3.27 Å
O ×4 at 0.6992 0.5219 0.9247; neighbours 1 U at 1.79 Å, 3 Cs at 3.38–3.91 Å
Volume 261.3 Å³ per formula unit, formation energy -2.455 eV/atom

KV5S8
Space group C2/m (No. 12), 28 atoms in the conventional cell
Cell: a = 17.339 Å, b = 3.274 Å, c = 8.462 Å, β = 104.14 °
K ×2 at 0.0000 0.5000 0.0000; neighbours 10 S at 3.15–3.28 Å
V ×2 at 0.0000 0.0000 0.5000; neighbours 6 S at 2.38–2.40 Å
V ×4 at 0.6478 0.0000 0.4908; neighbours 6 S at 2.27–2.56 Å
V ×4 at 0.7103 0.0000 0.8573; neighbours 6 S at 2.28–2.50 Å
S ×4 at 0.9261 0.5000 0.3221; neighbours 4 V at 2.27–2.48 Å, 1 K at 3.28 Å
S ×4 at 0.9159 0.0000 0.6868; neighbours 3 V at 2.31–2.40 Å, 2 K at 3.15 Å
S ×4 at 0.8404 0.0000 0.9981; neighbours 3 V at 2.28–2.34 Å, 2 K at 3.21 Å
S ×4 at 0.7601 0.0000 0.3426; neighbours 5 V at 2.47–2.56 Å
Volume 232.9 Å³ per formula unit, formation energy -1.179 eV/atom

Sr3Ca5Mn8O22
Space group P1 (No. 1), 152 atoms in the conventional cell
Cell: a = 10.729 Å, b = 10.746 Å, c = 15.277 Å, α = 90.16 °, β = 90.02 °, γ = 90.39 °
Sr: neighbours 8 to 12 O at 2.38–3.39 Å
Ca: neighbours 6 to 12 O at 2.29–3.14 Å
Mn: neighbours 4 to 6 O at 1.80–2.33 Å
O: neighbours 2 Mn at 1.80–2.33 Å, 0 to 3 Sr at 2.38–3.39 Å, 0 to 4 Ca at 2.29–3.14 Å
Volume 440.4 Å³ per formula unit, formation energy -2.531 eV/atom